# Solid-state reactions, energies at 0 K (computed, machine-learned potential)

12 NaF + Hf3N4 ⟶ 4 Na3N + 3 HfF4
Formation energies (kJ/mol): NaF −576.3; Hf3N4 −1191.0; Na3N 78.9; HfF4 −1941.1.
ΔE = 4×(78.9) + 3×(−1941.1) − 12×(−576.3) − 1×(−1191.0) ≈ 2599 ± 100 kJ/mol

3 ZnO + Al2Se3 ⟶ 3 ZnSe + Al2O3
Formation energies (kJ/mol): ZnO −352.3; Al2Se3 −508.5; ZnSe −178.1; Al2O3 −1684.9.
ΔE = 3×(−178.1) + 1×(−1684.9) − 3×(−352.3) − 1×(−508.5) ≈ −654 ± 30 kJ/mol

3 Cs2O + Gd2S3 ⟶ 3 Cs2S + Gd2O3
Formation energies (kJ/mol): Cs2O −339; Gd2S3 −1155; Cs2S −361; Gd2O3 −1839.
ΔE = 3×(−361) + 1×(−1839) − 3×(−339) − 1×(−1155) = −750 ± 30 kJ/mol

3 K2Se + Al2S3 ⟶ 3 K2S + Al2Se3
Formation energies (kJ/mol): K2Se −370.7; Al2S3 −638.2; K2S −362.9; Al2Se3 −508.5.
ΔE = 3×(−362.9) + 1×(−508.5) − 3×(−370.7) − 1×(−638.2) ≈ 153 ± 40 kJ/mol

3 MgTe + Sr3N2 ⟶ Mg3N2 + 3 SrTe
Formation energies (kJ/mol): MgTe −207.5; Sr3N2 −286.0; Mg3N2 −437.5; SrTe −390.1.
ΔE = 1×(−437.5) + 3×(−390.1) − 3×(−207.5) − 1×(−286.0) ≈ −699 ± 40 kJ/mol

3 SrTe + La2O3 ⟶ 3 SrO + La2Te3
Formation energies (kJ/mol): SrTe −390; La2O3 −1792; SrO −593; La2Te3 −882.
ΔE = 3×(−593) + 1×(−882) − 3×(−390) − 1×(−1792) = 301 ± 30 kJ/mol

AlI3 + ScF3 ⟶ AlF3 + ScI3
Formation energies (kJ/mol): AlI3 −302.9; ScF3 −1652.7; AlF3 −1515.1; ScI3 −501.3.
ΔE = 1×(−1515.1) + 1×(−501.3) − 1×(−302.9) − 1×(−1652.7) ≈ −61 ± 6 kJ/mol

2 SrCl2 + HfI4 ⟶ 2 SrI2 + HfCl4
Formation energies (kJ/mol): SrCl2 −837.4; HfI4 −496.3; SrI2 −567.8; HfCl4 −1003.1.
ΔE = 2×(−567.8) + 1×(−1003.1) − 2×(−837.4) − 1×(−496.3) ≈ 32 ± 8 kJ/mol

* * *

6 RbI + Ga2Se3 ⟶ 3 Rb2Se + 2 GaI3
Formation energies (eV): RbI -3.456; Ga2Se3 -3.712; Rb2Se -3.748; GaI3 -2.330.
ΔE = 3×(-3.748) + 2×(-2.330) − 6×(-3.456) − 1×(-3.712) ≈ 8.54 ± 0.5 eV

Be3N2 + 2 NdBr3 ⟶ 3 BeBr2 + 2 NdN
Formation energies (eV): Be3N2 -6.23; NdBr3 -8.72; BeBr2 -3.67; NdN -3.16.
ΔE = 3×(-3.67) + 2×(-3.16) − 1×(-6.23) − 2×(-8.72) = 6.34 ± 0.4 eV

* * *

Na2S + BeI2 → 2 NaI + BeS   -256 ± 13 kJ/mol
2 NaI + K2S → Na2S + 2 KI   -86 ± 15 kJ/mol
3 Ag2O + Gd2S3 → 3 Ag2S + Gd2O3   -669 ± 30 kJ/mol
3 Na2S + Nd2Te3 → 3 Na2Te + Nd2S3   -186 ± 40 kJ/mol
3 BaS + La2Te3 → 3 BaTe + La2S3   -116 ± 30 kJ/mol
K2Te + BeO → K2O + BeTe   496 ± 14 kJ/mol

* * *

3 Li2Te + 2 LuI3 → 6 LiI + Lu2Te3   -56 ± 12 kcal/mol
3 Ag2Se + 2 ScI3 → 6 AgI + Sc2Se3   -47 ± 12 kcal/mol
BeTe + BaS → BeS + BaTe   -20 ± 3 kcal/mol
6 KCl + Lu2Se3 → 3 K2Se + 2 LuCl3   150 ± 12 kcal/mol
2 LaF3 + Lu2Te3 → La2Te3 + 2 LuF3   -9 ± 9 kcal/mol
SrO + ZnTe → SrTe + ZnO   -8 ± 3 kcal/mol
2 Zn3N2 + 3 ZrI4 → 6 ZnI2 + Zr3N4   -215 ± 20 kcal/mol
6 RbBr + Sc2S3 → 3 Rb2S + 2 ScBr3   221 ± 9 kcal/mol
Na2O + BaF2 → 2 NaF + BaO   -19 ± 2 kcal/mol
K2S + Cs2Se → K2Se + Cs2S   1 ± 4 kcal/mol

* * *

Al2Te3 + 2 LaBr3 → 2 AlBr3 + La2Te3
Formation energies (eV): Al2Te3 -2.827; LaBr3 -9.172; AlBr3 -5.154; La2Te3 -9.143.
ΔE = 2×(-5.154) + 1×(-9.143) − 1×(-2.827) − 2×(-9.172) ≈ 1.72 ± 0.4 eV

MgBr2 + CaSe → MgSe + CaBr2
Formation energies (eV): MgBr2 -5.306; CaSe -4.628; MgSe -3.044; CaBr2 -6.963.
ΔE = 1×(-3.044) + 1×(-6.963) − 1×(-5.306) − 1×(-4.628) ≈ -0.07 ± 0.15 eV

6 KF + La2Te3 → 3 K2Te + 2 LaF3
Formation energies (eV): KF -5.888; La2Te3 -9.143; K2Te -3.557; LaF3 -17.874.
ΔE = 3×(-3.557) + 2×(-17.874) − 6×(-5.888) − 1×(-9.143) ≈ -1.95 ± 0.5 eV

3 SrSe + 2 YCl3 → 3 SrCl2 + Y2Se3
Formation energies (eV): SrSe -4.762; YCl3 -10.550; SrCl2 -8.679; Y2Se3 -10.983.
ΔE = 3×(-8.679) + 1×(-10.983) − 3×(-4.762) − 2×(-10.550) ≈ -1.63 ± 0.4 eV

* * *

2 LiI + K2O = Li2O + 2 KI
Formation energies (kJ/mol): LiI -272.1; K2O -350.1; Li2O -601.0; KI -328.7.
ΔE = 1×(-601.0) + 2×(-328.7) − 2×(-272.1) − 1×(-350.1) ≈ -364 ± 11 kJ/mol

4 LuI3 + 3 ZrBr4 = 4 LuBr3 + 3 ZrI4
Formation energies (kJ/mol): LuI3 -557.7; ZrBr4 -696.9; LuBr3 -768.2; ZrI4 -498.3.
ΔE = 4×(-768.2) + 3×(-498.3) − 4×(-557.7) − 3×(-696.9) ≈ -246 ± 20 kJ/mol

6 RbF + Sc2Te3 = 3 Rb2Te + 2 ScF3
Formation energies (kJ/mol): RbF -558; Sc2Te3 -690; Rb2Te -340; ScF3 -1653.
ΔE = 3×(-340) + 2×(-1653) − 6×(-558) − 1×(-690) = -288 ± 50 kJ/mol

3 MgS + Al2Se3 = 3 MgSe + Al2S3
Formation energies (kJ/mol): MgS -336.8; Al2Se3 -508.5; MgSe -293.7; Al2S3 -638.2.
ΔE = 3×(-293.7) + 1×(-638.2) − 3×(-336.8) − 1×(-508.5) ≈ 0 ± 30 kJ/mol

2 Ga2Te3 + 3 HfI4 = 4 GaI3 + 3 HfTe2
Formation energies (kJ/mol): Ga2Te3 -197.2; HfI4 -496.3; GaI3 -224.8; HfTe2 -286.6.
ΔE = 4×(-224.8) + 3×(-286.6) − 2×(-197.2) − 3×(-496.3) ≈ 124 ± 70 kJ/mol

2 Na3N + Gd2Se3 = 3 Na2Se + 2 GdN
Formation energies (kJ/mol): Na3N 78.94; Gd2Se3 -1044.29; Na2Se -367.12; GdN -337.35.
ΔE = 3×(-367.12) + 2×(-337.35) − 2×(78.94) − 1×(-1044.29) ≈ -890 ± 40 kJ/mol

6 CsI + Nd2S3 = 3 Cs2S + 2 NdI3
Formation energies (kJ/mol): CsI -348.2; Nd2S3 -1168.2; Cs2S -361.1; NdI3 -593.9.
ΔE = 3×(-361.1) + 2×(-593.9) − 6×(-348.2) − 1×(-1168.2) ≈ 986 ± 40 kJ/mol

K2Te + 2 CsF = 2 KF + Cs2Te
Formation energies (kJ/mol): K2Te -343.2; CsF -555.3; KF -568.1; Cs2Te -354.6.
ΔE = 2×(-568.1) + 1×(-354.6) − 1×(-343.2) − 2×(-555.3) ≈ -37 ± 20 kJ/mol

Sr3N2 + 2 LuCl3 = 3 SrCl2 + 2 LuN
Formation energies (kJ/mol): Sr3N2 -286; LuCl3 -953; SrCl2 -837; LuN -387.
ΔE = 3×(-837) + 2×(-387) − 1×(-286) − 2×(-953) = -1093 ± 40 kJ/mol

MgCl2 + SrS = MgS + SrCl2
Formation energies (kJ/mol): MgCl2 -643.6; SrS -479.6; MgS -336.8; SrCl2 -837.4.
ΔE = 1×(-336.8) + 1×(-837.4) − 1×(-643.6) − 1×(-479.6) ≈ -51 ± 11 kJ/mol